Crystal structures (calculated, ±0.05 eV/atom)

CoTa6C3S6
Space group C2/m (No. 12), 32 atoms in the conventional cell
Cell: a = 5.686 Å, b = 9.849 Å, c = 8.605 Å, β = 102.73 °
Ta ×8 at 0.3793 0.8334 0.1382
Ta ×4 at 0.3793 0.5000 0.1371
Co ×2 at 0.5000 0.5000 0.5000
C ×2 at 0.0000 0.5000 0.0000
C ×4 at 0.5000 0.6673 0.0000
S ×8 at 0.2244 0.8316 0.6681
S ×4 at 0.7190 0.0000 0.6677
Volume 235.1 Å³ per formula unit, formation energy -1.008 eV/atom

---

Sc3CoC4
Space group Immm (No. 71), 16 atoms in the conventional cell
Cell: a = 3.387 Å, b = 4.357 Å, c = 11.937 Å
Sc ×2 at 0.0000 0.0000 0.5000
Sc ×4 at 0.5000 0.0000 0.1885
Co ×2 at 0.0000 0.0000 0.0000
C ×8 at 0.5000 0.8327 0.3757
Volume 88.1 Å³ per formula unit, formation energy -0.553 eV/atom

---

ScCo3C
Space group Pm-3m (No. 221), 5 atoms in the conventional cell
Cell: a = 3.819 Å
Sc ×1 at 0.5000 0.5000 0.5000
Co ×3 at 0.5000 0.0000 0.0000
C ×1 at 0.0000 0.0000 0.0000
Volume 55.7 Å³ per formula unit, formation energy -0.290 eV/atom
Same arrangement of atoms: EuRh3C, YbRh3C, PrRh3B

* * *

Crystal structures (±1.2 kcal/mol per atom)

Sm2Co18Si4C3
Space group C2/m (No. 12), 54 atoms in the conventional cell
Cell: a = 11.741 Å, b = 9.842 Å, c = 6.406 Å, β = 122.86 °
Sm ×4 at 0.7484 0.5000 0.8733; neighbours 3 C at 2.59–2.60 Å, 18 Co at 3.08–3.26 Å, 4 Si at 3.43–3.46 Å
Co ×8 at 0.9535 0.3726 0.7582; neighbours 1 C at 1.83 Å, 2 Si at 2.36 Å, 8 Co at 2.44–2.67 Å, 2 Sm at 3.14–3.23 Å
Co ×8 at 0.8769 0.7990 0.9311; neighbours 1 C at 1.83 Å, 2 Si at 2.35–2.37 Å, 8 Co at 2.44–2.68 Å, 2 Sm at 3.11–3.24 Å
Co ×8 at 0.0447 0.8789 0.3575; neighbours 2 Si at 2.37–2.42 Å, 8 Co at 2.38–2.60 Å, 2 Sm at 3.08–3.15 Å
Co ×8 at 0.1228 0.2935 0.6757; neighbours 1 C at 1.83 Å, 2 Si at 2.35–2.39 Å, 8 Co at 2.42–2.68 Å, 2 Sm at 3.17 Å
Co ×4 at 0.7484 0.5000 0.3822; neighbours 4 Si at 2.57–2.62 Å, 8 Co at 2.60–2.68 Å, 2 Sm at 3.15–3.26 Å
Si ×2 at 0.0000 0.0000 0.0000; neighbours 10 Co at 2.35–2.60 Å, 2 Sm at 3.43 Å
Si ×4 at 0.7500 0.2500 0.5000; neighbours 10 Co at 2.35–2.57 Å, 2 Sm at 3.44 Å
Si ×2 at 0.0000 0.5000 0.5000; neighbours 10 Co at 2.36–2.62 Å, 2 Sm at 3.46 Å
C ×4 at 0.2500 0.7500 0.0000; neighbours 4 Co at 1.83 Å, 2 Sm at 2.59 Å
C ×2 at 0.0000 0.5000 0.0000; neighbours 4 Co at 1.83 Å, 2 Sm at 2.60 Å
Volume 310.9 Å³ per formula unit, formation energy -170 kcal/mol

SmCoC2
Space group Amm2 (No. 38), 8 atoms in the conventional cell
Cell: a = 3.642 Å, b = 4.524 Å, c = 6.053 Å
Sm ×2 at 0.0000 0.5000 0.5036; neighbours 8 C at 2.68–2.69 Å, 8 Co at 2.96–4.14 Å, 8 Sm at 3.64–4.52 Å
Co ×2 at 0.5000 0.5000 0.8886; neighbours 4 C at 1.96–1.99 Å, 8 Sm at 2.96–4.14 Å
C ×4 at 0.5000 0.6516 0.1964; neighbours 1 C at 1.37 Å, 2 Co at 1.96–1.99 Å, 4 Sm at 2.68–2.69 Å
Volume 49.9 Å³ per formula unit, formation energy -34 kcal/mol

Ta6V3Co3C2
Space group Imm2 (No. 44), 56 atoms in the conventional cell
Cell: a = 8.110 Å, b = 8.117 Å, c = 11.477 Å
Ta ×2 at 0.0000 0.5000 0.9309; neighbours 2 C at 2.19 Å, 2 Co at 2.79 Å, 4 V at 2.90–2.95 Å, 8 Ta at 3.01–3.13 Å
Ta ×2 at 0.0000 0.5000 0.3147; neighbours 2 C at 2.15 Å, 4 Co at 2.78–2.93 Å, 2 V at 2.90 Å, 8 Ta at 3.03–3.09 Å
Ta ×8 at 0.1912 0.3077 0.1255; neighbours 2 C at 2.16 Å, 3 Co at 2.77–2.94 Å, 3 V at 2.92–2.95 Å, 8 Ta at 3.01–3.13 Å
Ta ×2 at 0.5000 0.5000 0.0653; neighbours 2 C at 2.15 Å, 4 Co at 2.78–2.96 Å, 2 V at 2.89 Å, 8 Ta at 3.03–3.09 Å
Ta ×2 at 0.5000 0.5000 0.6833; neighbours 2 C at 2.18 Å, 4 V at 2.76–2.96 Å, 2 Co at 2.92 Å, 8 Ta at 3.01–3.10 Å
Ta ×8 at 0.3093 0.6899 0.8752; neighbours 2 C at 2.16 Å, 3 V at 2.76–2.94 Å, 3 Co at 2.76–2.94 Å, 8 Ta at 3.01–3.10 Å
V ×4 at 0.2502 0.5000 0.4958; neighbours 5 Co at 2.39–2.47 Å, 1 V at 2.51 Å, 6 Ta at 2.90–2.96 Å
V ×4 at 0.5000 0.7401 0.2513; neighbours 4 Co at 2.40–2.52 Å, 2 V at 2.54 Å, 6 Ta at 2.89–2.95 Å
V ×4 at 0.8387 0.5000 0.7056; neighbours 4 V at 2.51–2.62 Å, 2 Co at 2.61 Å, 6 Ta at 2.76–2.92 Å
Co ×4 at 0.5000 0.1588 0.0436; neighbours 5 V at 2.47–2.61 Å, 1 Co at 2.58 Å, 6 Ta at 2.76–2.94 Å
Co ×4 at 0.6585 0.5000 0.2981; neighbours 3 V at 2.39 Å, 3 Co at 2.56 Å, 6 Ta at 2.78–2.96 Å
Co ×4 at 0.0000 0.8418 0.9552; neighbours 3 V at 2.43 Å, 3 Co at 2.56 Å, 6 Ta at 2.77–2.94 Å
C ×4 at 0.2505 0.5000 0.0013; neighbours 6 Ta at 2.15–2.19 Å
C ×4 at 0.5000 0.7506 0.7508; neighbours 6 Ta at 2.15–2.18 Å
Volume 188.9 Å³ per formula unit, formation energy -144 kcal/mol